Relaxed crystal structures (computed, ±5 kJ/mol per atom)

RuAu3
Space group I4/mmm (No. 139), 8 atoms in the conventional cell
Cell: a = 4.088 Å, c = 7.723 Å
Ru ×2 at 0.5000 0.5000 0.5000; neighbours 12 Au at 2.81–2.89 Å
Au ×4 at 0.0000 0.5000 0.2500; neighbours 8 Au at 2.81–2.89 Å, 4 Ru at 2.81 Å
Au ×2 at 0.0000 0.0000 0.5000; neighbours 8 Au at 2.81 Å, 4 Ru at 2.89 Å
Volume 64.5 Å³ per formula unit, formation energy 142 kJ/mol
Same arrangement of atoms: Ac3Lu, Ir3Rh, Tm3Np, Na3Tl

CsDy2Cl7
Space group Pnma (No. 62), 40 atoms in the conventional cell
Cell: a = 12.986 Å, b = 6.958 Å, c = 12.664 Å
Cs ×4 at 0.0440 0.7500 0.8011; neighbours 12 Cl at 3.51–4.04 Å
Dy ×4 at 0.2380 0.7500 0.4549; neighbours 7 Cl at 2.69–2.78 Å
Dy ×4 at 0.2503 0.7500 0.1517; neighbours 7 Cl at 2.68–2.72 Å
Cl ×8 at 0.1770 0.5073 0.3016; neighbours 2 Dy at 2.69–2.71 Å, 2 Cs at 3.62–4.04 Å
Cl ×8 at 0.1194 0.5087 0.5704; neighbours 2 Dy at 2.68–2.71 Å, 1 Cs at 3.51 Å
Cl ×8 at 0.1304 0.5096 0.0360; neighbours 2 Dy at 2.69–2.72 Å, 2 Cs at 3.56–3.59 Å
Cl ×4 at 0.3956 0.7500 0.3068; neighbours 2 Dy at 2.72–2.78 Å, 2 Cs at 3.57 Å
Volume 286.0 Å³ per formula unit, formation energy -2538 kJ/mol

Li3Ni2CrO6
Space group C2/m (No. 12), 24 atoms in the conventional cell
Cell: a = 12.835 Å, b = 2.812 Å, c = 5.728 Å, β = 103.10 °
Li ×2 at 0.0000 0.0000 0.5000; neighbours 6 O at 2.06–2.12 Å
Li ×4 at 0.8347 0.5000 0.1753; neighbours 6 O at 2.04–2.20 Å
Cr ×2 at 0.0000 0.0000 0.0000; neighbours 6 O at 1.95–2.00 Å
Ni ×4 at 0.8350 0.5000 0.6635; neighbours 6 O at 1.90–2.09 Å
O ×4 at 0.8407 0.0000 0.8946; neighbours 2 Ni at 1.92 Å, 1 Cr at 2.00 Å, 3 Li at 2.15–2.20 Å
O ×4 at 0.6694 0.5000 0.5623; neighbours 3 Ni at 1.90–2.07 Å, 3 Li at 2.07–2.12 Å
O ×4 at 0.9978 0.5000 0.2351; neighbours 2 Cr at 1.95 Å, 3 Li at 2.04–2.06 Å, 1 Ni at 2.09 Å
Volume 100.7 Å³ per formula unit, formation energy -2124 kJ/mol

Rb2Ba8CaSb6O2
Space group P1 (No. 1), 19 atoms in the conventional cell
Cell: a = 9.435 Å, b = 9.503 Å, c = 9.945 Å, α = 114.69 °, β = 111.62 °, γ = 98.65 °
Rb ×1 at 0.9826 0.9419 0.9633; neighbours 6 Sb at 3.38–4.35 Å, 8 Ba at 3.58–4.65 Å
Rb ×1 at 0.4655 0.4873 0.9683; neighbours 6 Sb at 3.33–4.20 Å, 1 Ca at 3.42 Å, 7 Ba at 3.89–4.57 Å
Ba ×1 at 0.2947 0.5048 0.3234; neighbours 1 O at 2.51 Å, 5 Sb at 3.55–3.94 Å, 2 Rb at 4.35–4.65 Å, 1 Ba at 4.72 Å
Ba ×1 at 0.0100 0.7897 0.3318; neighbours 1 O at 2.54 Å, 5 Sb at 3.51–4.17 Å, 1 Ba at 4.10 Å, 2 Rb at 4.41–4.57 Å
Ba ×1 at 0.0176 0.1793 0.7289; neighbours 5 Sb at 3.36–3.90 Å, 2 Rb at 3.89–3.92 Å, 9 Ba at 4.10–5.18 Å
Ba ×1 at 0.4904 0.0080 0.2768; neighbours 1 O at 2.63 Å, 5 Sb at 3.48–4.05 Å, 2 Rb at 4.42–4.52 Å, 1 Ba at 4.75 Å
Ba ×1 at 0.6956 0.4829 0.6968; neighbours 1 O at 2.70 Å, 5 Sb at 3.54–4.04 Å, 2 Rb at 3.86–4.03 Å, 1 Ba at 4.51 Å
Ba ×1 at 0.9046 0.2000 0.2918; neighbours 1 O at 2.53 Å, 3 Sb at 3.29–3.62 Å, 1 Rb at 3.58 Å, 1 Ba at 4.17 Å
Ba ×1 at 0.5011 0.9966 0.7182; neighbours 1 O at 2.60 Å, 5 Sb at 3.54–3.82 Å, 2 Rb at 4.41–4.52 Å, 2 Ba at 4.87–5.14 Å
Ba ×1 at 0.2104 0.6987 0.7356; neighbours 1 O at 2.45 Å, 3 Sb at 3.49–3.63 Å, 2 Rb at 3.97–4.05 Å, 2 Ba at 4.96–5.18 Å
Ca ×1 at 0.6615 0.4085 0.2799; neighbours 1 O at 2.19 Å, 3 Sb at 3.04–3.72 Å, 1 Rb at 3.42 Å
Sb ×1 at 0.3327 0.1401 0.9945; neighbours 1 Ca at 3.04 Å, 5 Ba at 3.36–3.82 Å, 2 Rb at 3.38–3.50 Å
Sb ×1 at 0.8661 0.3636 0.0159; neighbours 1 Sb at 2.93 Å, 6 Ba at 3.56–3.71 Å, 1 Ca at 3.72 Å, 2 Rb at 4.05–4.19 Å
Sb ×1 at 0.6325 0.8303 0.9818; neighbours 6 Ba at 3.29–4.17 Å, 2 Rb at 3.33–3.41 Å
Sb ×1 at 0.0998 0.5927 0.0035; neighbours 1 Sb at 2.93 Å, 6 Ba at 3.47–3.98 Å, 2 Rb at 3.78–3.83 Å
Sb ×1 at 0.7172 0.7738 0.4972; neighbours 1 Ca at 3.06 Å, 6 Ba at 3.56–4.05 Å, 2 Rb at 3.79–4.20 Å
Sb ×1 at 0.2781 0.2132 0.5099; neighbours 7 Ba at 3.34–3.94 Å, 2 Rb at 3.67–4.35 Å
O ×1 at 0.7317 0.2911 0.4305; neighbours 1 Ca at 2.19 Å, 3 Ba at 2.53–2.70 Å
O ×1 at 0.2364 0.7333 0.5144; neighbours 4 Ba at 2.45–2.60 Å
Volume 702.5 Å³ per formula unit, formation energy -2551 kJ/mol

Tb9Ni24Sn49
Space group C2/m (No. 12), 164 atoms in the conventional cell
Cell: a = 16.670 Å, b = 11.801 Å, c = 16.675 Å, β = 90.01 °
Tb ×8 at 0.5001 0.7487 0.2498; neighbours 6 Ni at 3.22–3.26 Å, 12 Sn at 3.26–3.58 Å
Tb ×4 at 0.2500 0.7500 0.0000; neighbours 6 Ni at 3.23 Å, 12 Sn at 3.27–3.58 Å
Tb ×4 at 0.7500 0.7500 0.5000; neighbours 6 Ni at 3.23 Å, 12 Sn at 3.29–3.57 Å
Tb ×2 at 0.5000 0.5000 0.0000; neighbours 12 Sn at 3.36–3.39 Å
Ni ×8 at 0.5809 0.6789 0.4198; neighbours 6 Sn at 2.50–2.64 Å, 2 Tb at 3.23 Å
Ni ×8 at 0.5806 0.1795 0.9189; neighbours 6 Sn at 2.51–2.65 Å, 2 Tb at 3.23 Å
Ni ×8 at 0.6604 0.6614 0.1604; neighbours 6 Sn at 2.51–2.66 Å, 2 Tb at 3.23 Å
Ni ×8 at 0.6603 0.1611 0.6603; neighbours 6 Sn at 2.50–2.64 Å, 2 Tb at 3.24 Å
Ni ×4 at 0.7589 0.0000 0.0789; neighbours 6 Sn at 2.50–2.65 Å, 2 Tb at 3.23 Å
Ni ×4 at 0.2593 0.0000 0.5805; neighbours 6 Sn at 2.50–2.64 Å, 2 Tb at 3.25 Å
Ni ×4 at 0.5802 0.0000 0.2590; neighbours 6 Sn at 2.50–2.64 Å, 2 Tb at 3.26 Å
Ni ×4 at 0.0792 0.0000 0.7591; neighbours 6 Sn at 2.51–2.65 Å, 2 Tb at 3.22 Å
Sn ×8 at 0.6233 0.8723 0.3762; neighbours 3 Ni at 2.50–2.57 Å, 5 Sn at 3.01–3.34 Å, 2 Tb at 3.29 Å
Sn ×8 at 0.6277 0.3704 0.8726; neighbours 3 Ni at 2.51–2.56 Å, 4 Sn at 3.06–3.26 Å, 3 Tb at 3.27–3.37 Å
Sn ×8 at 0.5648 0.7536 0.0645; neighbours 3 Ni at 2.51–2.57 Å, 4 Sn at 3.05–3.28 Å, 3 Tb at 3.27–3.36 Å
Sn ×8 at 0.5636 0.2485 0.5639; neighbours 3 Ni at 2.50–2.57 Å, 5 Sn at 3.01–3.33 Å, 2 Tb at 3.28 Å
Sn ×4 at 0.3134 0.0000 0.4405; neighbours 3 Ni at 2.50–2.58 Å, 5 Sn at 3.00–3.34 Å, 2 Tb at 3.29 Å
Sn ×4 at 0.8073 0.0000 0.9369; neighbours 3 Ni at 2.50–2.56 Å, 4 Sn at 3.06–3.26 Å, 3 Tb at 3.27–3.38 Å
Sn ×4 at 0.4404 0.0000 0.3129; neighbours 3 Ni at 2.50–2.58 Å, 5 Sn at 3.00–3.33 Å, 2 Tb at 3.30 Å
Sn ×4 at 0.9368 0.0000 0.8070; neighbours 3 Ni at 2.51–2.56 Å, 4 Sn at 3.06–3.25 Å, 3 Tb at 3.26–3.39 Å
Sn ×8 at 0.3154 0.8724 0.1855; neighbours 3 Ni at 2.53–2.65 Å, 5 Sn at 3.01–3.33 Å, 2 Tb at 3.57 Å
Sn ×8 at 0.8150 0.8733 0.6841; neighbours 3 Ni at 2.53–2.66 Å, 5 Sn at 2.99–3.34 Å, 2 Tb at 3.57 Å
Sn ×8 at 0.8138 0.1304 0.3138; neighbours 3 Ni at 2.53–2.65 Å, 5 Sn at 3.00–3.34 Å, 2 Tb at 3.57 Å
Sn ×8 at 0.3134 0.1303 0.8134; neighbours 3 Ni at 2.53–2.65 Å, 5 Sn at 3.00–3.33 Å, 2 Tb at 3.58 Å
Sn ×4 at 0.8705 0.0000 0.4985; neighbours 3 Ni at 2.53–2.64 Å, 5 Sn at 3.00–3.33 Å, 2 Tb at 3.57 Å
Sn ×4 at 0.3720 0.0000 0.9983; neighbours 3 Ni at 2.53–2.65 Å, 5 Sn at 3.00–3.27 Å, 2 Tb at 3.58 Å
Sn ×4 at 0.9982 0.0000 0.3722; neighbours 3 Ni at 2.54–2.64 Å, 5 Sn at 3.00–3.32 Å, 2 Tb at 3.58 Å
Sn ×4 at 0.4986 0.0000 0.8705; neighbours 3 Ni at 2.53–2.65 Å, 5 Sn at 3.00–3.28 Å, 2 Tb at 3.58 Å
Sn ×2 at 0.5000 0.0000 0.5000; neighbours 12 Sn at 3.27–3.30 Å
Volume 1640.1 Å³ per formula unit, formation energy -3188 kJ/mol

Pr2RuCu
Space group Fm-3m (No. 225), 16 atoms in the conventional cell
Cell: a = 7.020 Å
Pr ×8 at 0.2500 0.2500 0.2500; neighbours 4 Ru at 3.04 Å, 4 Cu at 3.04 Å, 18 Pr at 3.51–4.96 Å
Cu ×4 at 0.5000 0.5000 0.5000; neighbours 8 Pr at 3.04 Å
Ru ×4 at 0.0000 0.0000 0.0000; neighbours 8 Pr at 3.04 Å
Volume 86.5 Å³ per formula unit, formation energy -80 kJ/mol